URe2 polymorphs (calculated, ±1.9 kJ/mol)

1) Cmcm, 54.0 Å³ per formula unit, energy above the lowest 0.0 kJ/mol
   U: 4 U at 3.00–3.48 Å, 12 Re at 3.03–3.27 Å
   Re: 6 Re at 2.54–2.69 Å, 6 U at 3.11–3.27 Å
   Re: 6 Re at 2.54–2.87 Å, 6 U at 3.03–3.14 Å
   Re: 6 Re at 2.63–2.70 Å, 6 U at 3.05–3.23 Å

2) P6_3/mmc, 53.8 Å³ per formula unit, energy above the lowest 1.5 kJ/mol
   U: 4 U at 2.79–3.44 Å, 12 Re at 3.08–3.24 Å
   Re: 6 Re at 2.62 Å, 6 U at 3.24 Å
   Re: 6 Re at 2.62–2.83 Å, 6 U at 3.08–3.12 Å

UReB4 polymorphs (±4 kJ/mol)

1) Cmmm, 61.2 Å³ per formula unit, energy above the lowest 0.0 kJ/mol
   U: 14 B at 2.65–2.76 Å, 4 Re at 2.96–3.12 Å, 5 U at 3.59–3.77 Å
   Re: 10 B at 2.28–2.41 Å, 3 Re at 2.71–3.59 Å, 4 U at 2.96–3.12 Å
   B: 3 B at 1.74–1.87 Å, 2 Re at 2.34 Å, 4 U at 2.73–2.76 Å
   B: 3 B at 1.77–1.87 Å, 2 Re at 2.28 Å, 4 U at 2.73 Å
   B: 3 B at 1.73 Å, 4 Re at 2.41 Å, 2 U at 2.65 Å

2) Pbam, 61.2 Å³ per formula unit, energy above the lowest 0.4 kJ/mol
   U: 14 B at 2.64–2.77 Å, 4 Re at 2.95–3.12 Å, 5 U at 3.59–3.77 Å
   Re: 10 B at 2.28–2.41 Å, 3 Re at 2.70–3.59 Å, 4 U at 2.95–3.12 Å
   B: 3 B at 1.75–1.88 Å, 2 Re at 2.34 Å, 4 U at 2.71–2.77 Å
   B: 3 B at 1.76–1.88 Å, 2 Re at 2.28 Å, 4 U at 2.73–2.76 Å
   B: 3 B at 1.74–1.85 Å, 2 Re at 2.35 Å, 4 U at 2.74–2.76 Å
   B: 3 B at 1.73–1.75 Å, 4 Re at 2.40 Å, 2 U at 2.64 Å

URh2Ge2 polymorphs (±7 meV/atom)

1) I4/mmm, 85.7 Å³ per formula unit, relative energy 0 meV/atom
   U: 10 Ge at 3.14–3.92 Å, 8 Rh at 3.29 Å, 4 U at 4.08 Å
   Ge: 4 Rh at 2.44 Å, 1 Ge at 2.47 Å, 5 U at 3.14–3.92 Å
   Rh: 4 Ge at 2.44 Å, 4 Rh at 2.88 Å, 4 U at 3.29 Å
2) Amm2, 88.0 Å³ per formula unit, relative energy 235 meV/atom
   U: 5 to 9 Ge at 2.88–3.82 Å, 6 to 9 Rh at 2.76–3.44 Å, 4 U at 4.10–4.12 Å
   Ge: 2 to 4 Rh at 2.42–2.87 Å, 0 to 2 Ge at 2.40–2.75 Å, 2 to 5 U at 2.88–3.82 Å
   Rh: 2 to 6 Ge at 2.42–2.87 Å, 0 to 6 Rh at 2.88–2.92 Å, 3 to 4 U at 2.76–3.44 Å
3) P4/nmm, 86.2 Å³ per formula unit, relative energy 16 meV/atom
   U: 9 Rh at 3.17–3.72 Å, 9 Ge at 3.18–3.84 Å, 4 U at 4.16 Å
   Ge: 4 to 5 Rh at 2.39–2.47 Å, 4 to 5 U at 3.18–3.84 Å
   Rh: 4 to 5 Ge at 2.39–2.47 Å, 0 to 4 Rh at 2.94 Å, 4 to 5 U at 3.17–3.72 Å
4) P4mm, 89.7 Å³ per formula unit, relative energy 402 meV/atom
   U: 5 to 12 Ge at 3.09–3.64 Å, 5 to 12 Rh at 2.99–3.75 Å, 4 U at 4.13 Å
   Ge: 0 to 4 Rh at 2.36–2.39 Å, 1 to 5 Ge at 2.40–2.62 Å, 4 to 5 U at 3.09–3.64 Å
   Rh: 1 to 6 Rh at 2.49–2.92 Å, 4 to 5 U at 2.99–3.75 Å, 0 to 4 Ge at 2.36–2.39 Å